## Polymorphs of MgV4O10 (calculated, ±2 kcal/mol)

1) Pm, 173.5 Å³ per formula unit, relative energy 5.8 kcal/mol; a = 6.214 Å, b = 3.676 Å, c = 7.600 Å, β = 91.4 °
   Mg: 5 O at 2.02–2.08 Å
   V: 6 O at 1.63–2.24 Å
   O: 1 to 4 V at 1.63–2.24 Å, 0 to 2 Mg at 2.02–2.08 Å

2) P-1, 200.1 Å³ per formula unit, relative energy 0.0 kcal/mol; a = 5.618 Å, b = 5.743 Å, c = 6.587 Å, α = 91.9 °, β = 103.7 °, γ = 103.2 °
   Mg: 6 O at 2.08–2.11 Å
   V: 4 to 6 O at 1.61–2.71 Å
   O: 1 to 3 V at 1.61–2.71 Å, 0 to 1 Mg at 2.08–2.11 Å

3) Pm, 201.7 Å³ per formula unit, relative energy 78.9 kcal/mol; a = 5.260 Å, b = 3.129 Å, c = 12.255 Å, β = 90.4 °
   Mg: 5 O at 1.99–2.11 Å
   V: 4 to 5 O at 1.63–2.09 Å
   O: 1 to 2 V at 1.63–2.09 Å, 0 to 2 Mg at 1.99–2.11 Å

4) Pm, 164.4 Å³ per formula unit, relative energy 5.6 kcal/mol; a = 6.373 Å, b = 3.683 Å, c = 7.013 Å, β = 92.7 °
   Mg: 5 O at 1.97–2.37 Å
   V: 6 O at 1.59–2.30 Å
   O: 1 to 4 V at 1.59–2.30 Å, 0 to 2 Mg at 1.97–2.37 Å

5) Pm, 175.9 Å³ per formula unit, relative energy 16.8 kcal/mol; a = 6.454 Å, b = 3.654 Å, c = 7.466 Å, β = 92.5 °
   Mg: 6 O at 1.94–2.41 Å
   V: 6 O at 1.63–2.51 Å
   O: 1 to 4 V at 1.63–2.51 Å, 0 to 2 Mg at 1.94–2.41 Å

6) P-1, 179.0 Å³ per formula unit, relative energy 0.8 kcal/mol; a = 4.897 Å, b = 5.248 Å, c = 7.745 Å, α = 102.0 °, β = 108.3 °, γ = 99.7 °
   Mg: 6 O at 2.04–2.11 Å
   V: 4 to 6 O at 1.66–2.10 Å
   O: 2 V at 1.66–2.10 Å, 0 to 1 Mg at 2.04–2.11 Å

7) P-1, 204.1 Å³ per formula unit, relative energy 15.7 kcal/mol; a = 4.874 Å, b = 6.493 Å, c = 6.560 Å, α = 79.7 °, β = 88.3 °, γ = 89.3 °
   Mg: 6 O at 2.05–2.23 Å
   V: 4 to 5 O at 1.62–1.98 Å
   O: 1 to 3 V at 1.62–1.98 Å, 0 to 1 Mg at 2.05–2.23 Å

8) P1, 151.1 Å³ per formula unit, relative energy 27.0 kcal/mol; a = 4.841 Å, b = 5.333 Å, c = 6.476 Å, α = 101.4 °, β = 111.8 °, γ = 92.0 °
   Mg: 6 O at 1.94–2.14 Å
   V: 6 O at 1.61–2.25 Å
   O: 2 to 3 V at 1.61–2.25 Å, 0 to 1 Mg at 1.94–2.14 Å

---

## Polymorphs of MgV4O2F12 (±12 kJ/mol)

A) P1, 256.9 Å³ per formula unit, energy above the lowest 0.0 kJ/mol
   Mg: 5 F at 1.92–2.06 Å, 1 O at 2.27 Å
   V: 4 to 5 F at 1.69–2.20 Å, 1 to 2 O at 1.68–2.04 Å
   O: 2 to 3 V at 1.68–2.04 Å, 0 to 1 Mg at 2.27 Å
   F: 1 to 3 V at 1.69–2.20 Å, 0 to 1 Mg at 1.92–2.06 Å

B) P1, 256.3 Å³ per formula unit, energy above the lowest 25.4 kJ/mol
   Mg: 5 F at 1.88–2.18 Å, 1 O at 2.22 Å
   V: 3 to 5 F at 1.68–2.11 Å, 1 to 2 O at 1.80–2.22 Å
   O: 2 to 3 V at 1.80–2.22 Å, 0 to 1 Mg at 2.22 Å
   F: 1 to 2 V at 1.68–2.11 Å, 0 to 1 Mg at 1.88–2.18 Å